## Relaxed crystal structure (calculated, machine-learned potential, ±0.04 eV per atom)

BaTiUO6
Space group P2_1/c (No. 14), 36 atoms in the conventional cell
Cell: a = 6.415 Å, b = 8.580 Å, c = 10.191 Å, β = 103.98 °
Ba ×4 at 0.0406 0.2369 0.8434; neighbours 11 O at 2.67–3.57 Å
U ×4 at 0.5245 0.5188 0.8223; neighbours 7 O at 1.84–2.40 Å
Ti ×4 at 0.6154 0.1515 0.0493; neighbours 5 O at 1.71–1.98 Å
O ×4 at 0.2308 0.0083 0.2603; neighbours 1 U at 1.85 Å, 2 Ba at 2.74–2.77 Å
O ×4 at 0.5767 0.5617 0.6134; neighbours 2 Ti at 1.97 Å, 1 U at 2.26 Å, 1 Ba at 2.82 Å
O ×4 at 0.1814 0.0426 0.6234; neighbours 1 U at 1.84 Å, 3 Ba at 3.04–3.36 Å
O ×4 at 0.5843 0.2848 0.7238; neighbours 1 Ti at 1.92 Å, 2 U at 2.32–2.40 Å, 1 Ba at 2.92 Å
O ×4 at 0.4891 0.1506 0.4861; neighbours 1 Ti at 1.92 Å, 2 U at 2.27 Å, 1 Ba at 3.05 Å
O ×4 at 0.1173 0.6617 0.4458; neighbours 1 Ti at 1.71 Å, 3 Ba at 2.67–3.57 Å
Volume 136.1 Å³ per formula unit, formation energy -30.81 eV per formula unit

## Relaxed crystal structures (±1.2 kcal/mol per atom)

### Mg5Si8O30
Space group P-1 (No. 2), 43 atoms in the conventional cell
Cell: a = 5.230 Å, b = 11.469 Å, c = 11.477 Å, α = 104.19 °, β = 99.05 °, γ = 98.99 °
Mg ×1 at 0.0000 0.0000 0.0000; neighbours 6 O at 2.13–2.23 Å
Mg ×2 at 0.5005 0.8984 0.1015; neighbours 6 O at 2.00–2.11 Å
Mg ×2 at 0.0007 0.8320 0.1677; neighbours 6 O at 1.97–2.44 Å
Si ×2 at 0.9630 0.1152 0.2847; neighbours 4 O at 1.61 Å
Si ×2 at 0.9616 0.2848 0.1153; neighbours 4 O at 1.61 Å
Si ×2 at 0.4571 0.0326 0.3713; neighbours 4 O at 1.60–1.62 Å
Si ×2 at 0.4554 0.3714 0.0329; neighbours 4 O at 1.60–1.62 Å
O ×2 at 0.4406 0.0460 0.0460; neighbours 1 O at 1.58 Å, 3 Mg at 2.00–2.23 Å
O ×2 at 0.8977 0.9920 0.1706; neighbours 1 Si at 1.62 Å, 3 Mg at 1.99–2.13 Å
O ×2 at 0.8968 0.1707 0.9922; neighbours 1 Si at 1.62 Å, 3 Mg at 1.99–2.13 Å
O ×2 at 0.3639 0.9117 0.2566; neighbours 1 Si at 1.61 Å, 2 Mg at 1.97–2.00 Å
O ×2 at 0.3624 0.2569 0.9118; neighbours 1 Si at 1.61 Å, 2 Mg at 1.97–2.00 Å
O ×2 at 0.8950 0.8179 0.3644; neighbours 1 O at 1.20 Å, 1 Mg at 2.44 Å
O ×2 at 0.8869 0.3616 0.8179; neighbours 1 O at 1.20 Å, 1 Mg at 2.42 Å
O ×2 at 0.9965 0.2360 0.2360; neighbours 2 Si at 1.61 Å
O ×1 at 0.5000 0.0000 0.5000; neighbours 2 Si at 1.60 Å
O ×1 at 0.5000 0.5000 0.0000; neighbours 2 Si at 1.60 Å
O ×2 at 0.7319 0.1142 0.3623; neighbours 2 Si at 1.61 Å
O ×2 at 0.7293 0.3618 0.1148; neighbours 2 Si at 1.61 Å
O ×2 at 0.2367 0.1179 0.3740; neighbours 2 Si at 1.62 Å
O ×2 at 0.2341 0.3746 0.1176; neighbours 2 Si at 1.62 Å
O ×2 at 0.2745 0.6278 0.2640; neighbours 1 O at 1.20 Å
O ×2 at 0.8309 0.7250 0.3930; neighbours 1 O at 1.20 Å
Volume 645.3 Å³ per formula unit, formation energy -2453 kcal/mol

### TbCr2Fe10
Space group Immm (No. 71), 26 atoms in the conventional cell
Cell: a = 4.712 Å, b = 8.395 Å, c = 8.455 Å
Tb ×2 at 0.0000 0.5000 0.0000; neighbours 18 Fe at 2.99–3.20 Å, 2 Cr at 3.12 Å, 2 Tb at 4.71 Å
Cr ×4 at 0.0000 0.5000 0.3687; neighbours 1 Cr at 2.22 Å, 12 Fe at 2.60–2.87 Å, 1 Tb at 3.12 Å
Fe ×4 at 0.0000 0.2201 0.5000; neighbours 8 Fe at 2.43–2.68 Å, 2 Cr at 2.60 Å, 2 Tb at 2.99 Å
Fe ×4 at 0.5000 0.5000 0.7701; neighbours 8 Fe at 2.41–2.68 Å, 2 Cr at 2.63 Å, 2 Tb at 3.05 Å
Fe ×8 at 0.7500 0.7500 0.2500; neighbours 8 Fe at 2.36–2.58 Å, 2 Cr at 2.61 Å, 2 Tb at 3.20 Å
Fe ×4 at 0.5000 0.6422 0.5000; neighbours 9 Fe at 2.39–2.62 Å, 4 Cr at 2.87 Å, 1 Tb at 3.00 Å
Volume 167.2 Å³ per formula unit, formation energy 17 kcal/mol